# BaE (Cmcm), E = Si, Ge, Sn and Pb (computed, from a machine-learned potential, ±0.05 eV per atom)

| compound | a (Å) | b (Å) | c (Å) | energy of formation (eV per formula unit) |
| --- | --- | --- | --- | --- |
| BaSi | 4.999 | 11.896 | 4.126 | -1.01 |
| BaGe | 5.028 | 11.917 | 4.293 | -1.37 |
| BaSn | 5.281 | 12.460 | 4.642 | -1.67 |
| BaPb | 5.242 | 12.532 | 4.804 | -1.54 |


# Crystal structures (±5 kJ/mol per atom)

### BaBeSiO4
Space group Cm (No. 8), 14 atoms in the conventional cell
Cell: a = 8.745 Å, b = 5.222 Å, c = 4.987 Å, β = 124.30 °
Ba ×2 at 0.4801 0.5000 0.9657; neighbours 11 O at 2.65–3.26 Å
Be ×2 at 0.7530 0.5000 0.7369; neighbours 4 O at 1.61 Å
Si ×2 at 0.0015 0.5000 0.4856; neighbours 4 O at 1.62 Å
O ×4 at 0.1276 0.2491 0.5524; neighbours 1 Be at 1.61 Å, 1 Si at 1.62 Å, 3 Ba at 2.77–3.26 Å
O ×2 at 0.8226 0.5000 0.1136; neighbours 1 Be at 1.62 Å, 1 Si at 1.62 Å, 3 Ba at 2.65–3.23 Å
O ×2 at 0.9367 0.5000 0.7327; neighbours 1 Be at 1.62 Å, 1 Si at 1.62 Å, 2 Ba at 2.80 Å
Volume 94.0 Å³ per formula unit, formation energy -2249 kJ/mol

### BaBeSi
Space group P-6m2 (No. 187), 3 atoms in the conventional cell
Cell: a = 4.100 Å, c = 4.877 Å
Ba ×1 at 0.3333 0.6667 0.0000; neighbours 6 Si at 3.40 Å, 6 Be at 3.40 Å, 8 Ba at 4.10–4.88 Å
Be ×1 at 0.6667 0.3333 0.5000; neighbours 3 Si at 2.37 Å, 6 Ba at 3.40 Å
Si ×1 at 0.0000 0.0000 0.5000; neighbours 3 Be at 2.37 Å, 6 Ba at 3.40 Å
Volume 71.0 Å³ per formula unit, formation energy -73 kJ/mol

### BaBe2Te
Space group Fm-3m (No. 225), 16 atoms in the conventional cell
Cell: a = 7.177 Å
Ba ×4 at 0.5000 0.0000 0.0000; neighbours 8 Be at 3.11 Å, 6 Te at 3.59 Å, 12 Ba at 5.07 Å
Be ×8 at 0.2500 0.7500 0.7500; neighbours 4 Ba at 3.11 Å
Te ×4 at 0.0000 0.0000 0.0000; neighbours 6 Ba at 3.59 Å
Volume 92.4 Å³ per formula unit, formation energy 155 kJ/mol

### Ba4Bi3
Space group I-43d (No. 220), 28 atoms in the conventional cell
Cell: a = 10.508 Å
Ba ×16 at 0.3238 0.3238 0.3238; neighbours 6 Bi at 3.53–3.75 Å, 11 Ba at 4.01–5.05 Å
Bi ×12 at 0.0000 0.7500 0.1250; neighbours 8 Ba at 3.53–3.75 Å
Volume 290.0 Å³ per formula unit, formation energy -780 kJ/mol